Relaxed crystal structure (computed, machine-learned potential, ±0.7 kcal/mol per atom)

### Li5Co4B4O12
Space group P1 (No. 1), 25 atoms in the conventional cell
Cell: a = 4.984 Å, b = 4.994 Å, c = 11.213 Å, α = 86.33 °, β = 86.65 °, γ = 60.63 °
Li ×1 at 0.9846 0.6859 0.3332; neighbours 4 O at 1.82–1.96 Å
Li ×1 at 0.0426 0.6419 0.8548; neighbours 4 O at 1.86–2.48 Å
Li ×1 at 0.9709 0.3666 0.1709; neighbours 4 O at 1.86–2.18 Å
Li ×1 at 0.9966 0.3822 0.5267; neighbours 4 O at 1.92–2.01 Å
Li ×1 at 0.9705 0.3278 0.7137; neighbours 4 O at 1.86–2.07 Å
Co ×1 at 0.6512 0.0125 0.6339; neighbours 5 O at 2.00–2.49 Å
Co ×1 at 0.3193 0.7168 0.0961; neighbours 4 O at 1.95–2.00 Å
Co ×1 at 0.6747 0.2456 0.9149; neighbours 4 O at 1.96–2.22 Å
Co ×1 at 0.3456 0.9780 0.3542; neighbours 4 O at 1.93–2.09 Å
B ×1 at 0.3579 0.9743 0.8721; neighbours 3 O at 1.36–1.40 Å
B ×1 at 0.3231 0.6794 0.6173; neighbours 3 O at 1.38 Å
B ×1 at 0.6564 0.3167 0.3826; neighbours 3 O at 1.36–1.39 Å
B ×1 at 0.6606 0.0329 0.1419; neighbours 3 O at 1.37–1.40 Å
O ×1 at 0.2785 0.9765 0.6061; neighbours 1 B at 1.39 Å, 1 Co at 2.00 Å, 2 Li at 2.00–2.07 Å
O ×1 at 0.3557 0.7122 0.9195; neighbours 1 B at 1.39 Å, 1 Li at 1.95 Å, 2 Co at 1.98–2.08 Å
O ×1 at 0.6298 0.9535 0.8213; neighbours 1 B at 1.40 Å, 1 Li at 1.92 Å, 2 Co at 1.96–2.11 Å
O ×1 at 0.6177 0.4295 0.6180; neighbours 1 B at 1.38 Å, 2 Li at 1.94–2.01 Å, 1 Co at 2.00 Å
O ×1 at 0.9286 0.7609 0.1608; neighbours 1 B at 1.37 Å, 2 Li at 1.87–1.96 Å, 1 Co at 1.95 Å
O ×1 at 0.0699 0.6354 0.6338; neighbours 1 B at 1.38 Å, 3 Li at 1.97–2.48 Å, 1 Co at 2.01 Å
O ×1 at 0.9264 0.3349 0.3651; neighbours 1 B at 1.39 Å, 3 Li at 1.92–2.18 Å, 1 Co at 1.98 Å
O ×1 at 0.0904 0.2480 0.8721; neighbours 1 B at 1.36 Å, 2 Li at 1.86 Å, 1 Co at 2.11 Å
O ×1 at 0.3794 0.5754 0.3681; neighbours 1 B at 1.36 Å, 1 Li at 1.82 Å, 1 Co at 1.93 Å
O ×1 at 0.3820 0.0360 0.1689; neighbours 1 B at 1.40 Å, 1 Li at 1.90 Å, 2 Co at 2.00–2.09 Å
O ×1 at 0.6707 0.2976 0.1102; neighbours 1 B at 1.37 Å, 1 Li at 1.86 Å, 2 Co at 1.97–2.22 Å
O ×1 at 0.6748 0.0358 0.4111; neighbours 1 B at 1.38 Å, 1 Li at 1.90 Å, 2 Co at 1.95–2.49 Å
Volume 242.6 Å³ per formula unit, formation energy -1208 kcal/mol